## Relaxed crystal structure (calculated, ±3 kJ/mol per atom)

Cs2MgCl4
Space group Pnma (No. 62), 28 atoms in the conventional cell
Cell: a = 9.707 Å, b = 7.332 Å, c = 13.061 Å
Cs ×4 at 0.3652 0.7500 0.9122
Cs ×4 at 0.0201 0.7500 0.1780
Mg ×4 at 0.2293 0.2500 0.0777
Cl ×8 at 0.8246 0.9957 0.3470
Cl ×4 at 0.4922 0.2500 0.4067
Cl ×4 at 0.8138 0.2500 0.5885
Volume 232.4 Å³ per formula unit, formation energy -1559 kJ/mol